Isostructural CeA, A = Ni, Pd and Pt, Cmcm (No. 63) (computed, ±5 kJ/mol per atom)

compound: CeNi, CePd, CePt
a (Å): 3.717, 3.887, 3.891
b (Å): 10.640, 10.979, 10.979
c (Å): 4.347, 4.536, 4.434
volume per formula unit (Å³): 43.0, 48.4, 47.4
energy of formation (kJ/mol): -71, -159, -218

Isostructural GAu2Hg, G = La, Ce, Pm and Sm, Fm-3m (No. 225)

compound  a (Å)  G–Au distance (Å)  energy of formation (kJ/mol)
LaAu2Hg   7.095  3.07               -228
CeAu2Hg   7.030  3.04               -233
PmAu2Hg   6.949  3.01               -238
SmAu2Hg   6.933  3.00               -238